Relaxed crystal structures (computed, from a machine-learned potential, ±0.05 eV/atom)

### PdN4S4
Space group P2_1/c (No. 14), 72 atoms in the conventional cell
Cell: a = 12.183 Å, b = 12.580 Å, c = 8.827 Å, β = 90.06 °
Pd ×4; neighbours 2 N at 2.00 Å, 2 S at 2.22 Å
Pd ×4; neighbours 2 N at 1.99 Å, 2 S at 2.21 Å
S ×4; neighbours 2 N at 1.53–1.62 Å
S ×4; neighbours 1 N at 1.63 Å, 1 Pd at 2.22 Å
S ×4; neighbours 1 N at 1.62 Å, 1 Pd at 2.21 Å
S ×4; neighbours 2 N at 1.53–1.61 Å
S ×4; neighbours 1 N at 1.63 Å, 1 Pd at 2.22 Å
S ×4; neighbours 1 N at 1.62 Å, 1 Pd at 2.23 Å
S ×4; neighbours 2 N at 1.53–1.61 Å
S ×4; neighbours 2 N at 1.53–1.63 Å
N ×4; neighbours 2 S at 1.61–1.63 Å
N ×4; neighbours 2 S at 1.62 Å
N ×4; neighbours 2 S at 1.61–1.63 Å
N ×4; neighbours 1 S at 1.53 Å, 1 Pd at 2.00 Å
N ×4; neighbours 1 S at 1.53 Å, 1 Pd at 1.99 Å
N ×4; neighbours 1 S at 1.53 Å, 1 Pd at 2.00 Å
N ×4; neighbours 1 S at 1.53 Å, 1 Pd at 1.99 Å
N ×4; neighbours 2 S at 1.62 Å
Volume 169.1 Å³ per formula unit, formation energy 0.719 eV/atom

---

### Sc2HgTl
Space group Fm-3m (No. 225), 16 atoms in the conventional cell
Cell: a = 7.023 Å
Sc ×8; neighbours 4 Hg at 3.04 Å, 4 Tl at 3.04 Å, 6 Sc at 3.51 Å
Tl ×4; neighbours 8 Sc at 3.04 Å
Hg ×4; neighbours 8 Sc at 3.04 Å
Volume 86.6 Å³ per formula unit, formation energy -0.482 eV/atom
Same arrangement of atoms: La2ZnCd, Pm2RuGa, Pr2HgPb, MgLa2Zn

---

### K4MgRu2Cl10O2
Space group P1 (No. 1), 19 atoms in the conventional cell
Cell: a = 7.172 Å, b = 7.318 Å, c = 9.734 Å, α = 69.14 °, β = 69.73 °, γ = 89.83 °
K ×1; neighbours 2 O at 2.72–3.41 Å, 7 Cl at 3.04–3.38 Å
K ×1; neighbours 1 O at 2.69 Å, 7 Cl at 2.98–3.59 Å
K ×1; neighbours 11 Cl at 3.16–3.95 Å
K ×1; neighbours 10 Cl at 3.19–3.73 Å
Mg ×1; neighbours 1 O at 1.90 Å, 3 Cl at 2.38–2.43 Å
Ru ×1; neighbours 1 O at 1.80 Å, 5 Cl at 2.35–2.50 Å
Ru ×1; neighbours 1 O at 1.87 Å, 5 Cl at 2.32–2.49 Å
Cl ×1; neighbours 1 Mg at 2.40 Å, 1 Ru at 2.50 Å, 3 K at 3.16–3.73 Å
Cl ×1; neighbours 1 Ru at 2.32 Å, 3 K at 3.23–3.94 Å
Cl ×1; neighbours 1 Ru at 2.37 Å, 4 K at 3.22–3.59 Å
Cl ×1; neighbours 1 Ru at 2.35 Å, 4 K at 2.98–3.39 Å
Cl ×1; neighbours 1 Ru at 2.37 Å, 4 K at 3.00–3.38 Å
Cl ×1; neighbours 1 Ru at 2.37 Å, 4 K at 3.05–3.46 Å
Cl ×1; neighbours 1 Ru at 2.32 Å, 4 K at 3.07–3.57 Å
Cl ×1; neighbours 1 Mg at 2.38 Å, 1 Ru at 2.49 Å, 2 K at 3.09–3.35 Å
Cl ×1; neighbours 1 Mg at 2.43 Å, 1 Ru at 2.44 Å, 3 K at 3.17–3.95 Å
Cl ×1; neighbours 1 Ru at 2.34 Å, 4 K at 3.04–3.84 Å
O ×1; neighbours 2 Ru at 1.80–1.87 Å, 1 K at 3.41 Å
O ×1; neighbours 1 Mg at 1.90 Å, 2 K at 2.69–2.72 Å
Volume 443.6 Å³ per formula unit, formation energy -1.465 eV/atom

---

### NaGaSiO4
Space group P6_3 (No. 173), 42 atoms in the conventional cell
Cell: a = 8.698 Å, c = 8.218 Å
Na ×2; neighbours 6 O at 2.45–2.58 Å
Na ×2; neighbours 6 O at 2.37–2.95 Å
Na ×2; neighbours 6 O at 2.29–2.50 Å
Ga ×6; neighbours 4 O at 1.82 Å
Si ×6; neighbours 4 O at 1.62 Å
O ×6; neighbours 1 Si at 1.62 Å, 1 Ga at 1.83 Å, 1 Na at 2.45 Å
O ×6; neighbours 1 Si at 1.62 Å, 1 Ga at 1.82 Å, 2 Na at 2.29–2.95 Å
O ×6; neighbours 1 Si at 1.63 Å, 1 Ga at 1.82 Å, 2 Na at 2.50–2.58 Å
O ×6; neighbours 1 Si at 1.62 Å, 1 Ga at 1.83 Å, 1 Na at 2.37 Å
Volume 89.7 Å³ per formula unit, formation energy -2.682 eV/atom